Relaxed crystal structure (computed, ±0.7 kcal/mol per atom)

### DyP5O14
Space group Pnma (No. 62), 80 atoms in the conventional cell
Cell: a = 8.673 Å, b = 12.728 Å, c = 8.916 Å
Dy ×4; neighbours 8 O at 2.28–2.48 Å
P ×8; neighbours 4 O at 1.46–1.57 Å
P ×4; neighbours 4 O at 1.47–1.62 Å
P ×8; neighbours 4 O at 1.47–1.61 Å
O ×8; neighbours 1 P at 1.46 Å, 1 Dy at 2.39 Å
O ×4; neighbours 1 P at 1.47 Å, 1 Dy at 2.48 Å
O ×8; neighbours 2 P at 1.56–1.62 Å
O ×8; neighbours 2 P at 1.55–1.61 Å
O ×8; neighbours 1 P at 1.47 Å, 1 Dy at 2.28 Å
O ×8; neighbours 2 P at 1.57–1.61 Å
O ×8; neighbours 1 P at 1.47 Å, 1 Dy at 2.33 Å
O ×4; neighbours 1 P at 1.48 Å, 1 Dy at 2.43 Å
Volume 246.0 Å³ per formula unit, formation energy -1230 kcal/mol

DyP polymorphs (±0.3 kcal/mol)

1) Pm-3m, 40.5 Å³ per formula unit, relative energy 25.2 kcal/mol
   Dy: 8 P at 2.97 Å, 6 Dy at 3.43 Å
   P: 8 Dy at 2.97 Å

2) Fm-3m, 44.7 Å³ per formula unit, relative energy 0.0 kcal/mol
   Dy: 6 P at 2.82 Å, 12 Dy at 3.98 Å
   P: 6 Dy at 2.82 Å